Relaxed crystal structures (computed, ±1.2 kcal/mol per atom)

### La2In
Space group P6_3/mmc (No. 194), 6 atoms in the conventional cell
Cell: a = 5.606 Å, c = 7.054 Å
La ×2 at 0.0000 0.0000 0.0000; neighbours 8 La at 3.53–3.69 Å, 6 In at 3.69 Å
La ×2 at 0.6667 0.3333 0.2500; neighbours 5 In at 3.24–3.53 Å, 12 La at 3.69–4.79 Å
In ×2 at 0.3333 0.6667 0.2500; neighbours 11 La at 3.24–3.69 Å
Volume 96.0 Å³ per formula unit, formation energy -30 kcal/mol
Same arrangement of atoms: Ti2Ga, Ho2In, Gd2In, Sc2Al

### LaIn2
Space group Imma (No. 74), 12 atoms in the conventional cell
Cell: a = 4.744 Å, b = 7.670 Å, c = 8.989 Å
La ×4 at 0.0000 0.7500 0.9441; neighbours 12 In at 3.43–3.87 Å, 6 La at 3.96–4.74 Å
In ×8 at 0.5000 0.5509 0.1609; neighbours 4 In at 2.86–3.05 Å, 6 La at 3.43–3.87 Å
Volume 81.8 Å³ per formula unit, formation energy -47 kcal/mol

### LaIn
Space group Pm-3m (No. 221), 2 atoms in the conventional cell
Cell: a = 3.918 Å
La ×1 at 0.5000 0.5000 0.5000; neighbours 8 In at 3.39 Å, 6 La at 3.92 Å
In ×1 at 0.0000 0.0000 0.0000; neighbours 8 La at 3.39 Å
Volume 60.2 Å³ per formula unit, formation energy -28 kcal/mol
Same arrangement of atoms: LiMg, VN, PuBi, HoBi